Relaxed crystal structure (calculated, from a machine-learned potential, ±0.03 eV per atom)

### K2MnO4
Space group Pnma (No. 62), 28 atoms in the conventional cell
Cell: a = 7.607 Å, b = 5.787 Å, c = 10.257 Å
K ×4 at 0.3394 0.2500 0.4134; neighbours 10 O at 2.68–3.21 Å
K ×4 at 0.5149 0.2500 0.8052; neighbours 9 O at 2.68–3.12 Å
Mn ×4 at 0.2703 0.2500 0.0796; neighbours 4 O at 1.64 Å
O ×4 at 0.4865 0.2500 0.0822; neighbours 1 Mn at 1.64 Å, 4 K at 2.68–3.12 Å
O ×4 at 0.2023 0.2500 0.9262; neighbours 1 Mn at 1.66 Å, 5 K at 2.68–3.21 Å
O ×8 at 0.1903 0.0196 0.1535; neighbours 1 Mn at 1.65 Å, 5 K at 2.70–3.19 Å
Volume 112.9 Å³ per formula unit, formation energy -12.06 eV per formula unit